Crystal structures (calculated, ±5 kJ/mol per atom)

Cu8Ge5C4N8S16
Space group P-1 (No. 2), 82 atoms in the conventional cell
Cell: a = 10.604 Å, b = 10.608 Å, c = 17.938 Å, α = 89.86 °, β = 89.35 °, γ = 72.98 °
Cu ×2 at 0.1844 0.8651 0.4189; neighbours 4 S at 2.24–2.35 Å
Cu ×2 at 0.8245 0.1252 0.4290; neighbours 4 S at 2.25–2.36 Å
Cu ×2 at 0.1227 0.8253 0.0739; neighbours 4 S at 2.26–2.36 Å
Cu ×2 at 0.1073 0.2151 0.6558; neighbours 1 N at 1.81 Å, 2 S at 2.26 Å
Cu ×2 at 0.7781 0.8970 0.1574; neighbours 1 N at 1.81 Å, 2 S at 2.26 Å
Cu ×2 at 0.8741 0.8340 0.6344; neighbours 1 N at 1.84 Å, 3 S at 2.27–2.54 Å
Cu ×2 at 0.8628 0.1848 0.0780; neighbours 4 S at 2.24–2.35 Å
Cu ×2 at 0.1614 0.1289 0.1323; neighbours 1 N at 1.84 Å, 3 S at 2.27–2.53 Å
Ge ×2 at 0.9427 0.3931 0.0003; neighbours 4 S at 2.20–2.25 Å, 1 Ge at 2.87 Å
Ge ×2 at 0.6180 0.0488 0.0002; neighbours 4 S at 2.22–2.24 Å
Ge ×2 at 0.6068 0.0573 0.5029; neighbours 4 S at 2.20–2.25 Å, 1 Ge at 2.87 Å
Ge ×2 at 0.0485 0.6183 0.4989; neighbours 4 S at 2.22–2.24 Å
Ge ×2 at 0.9928 0.9997 0.2499; neighbours 4 S at 2.21 Å
C ×2 at 0.1561 0.3970 0.2927; neighbours 2 N at 1.21–1.25 Å
C ×2 at 0.8055 0.5700 0.2754; neighbours 2 N at 1.21–1.24 Å
C ×2 at 0.6093 0.8399 0.7955; neighbours 2 N at 1.21–1.25 Å
C ×2 at 0.4355 0.1893 0.7695; neighbours 2 N at 1.21–1.24 Å
S ×2 at 0.1831 0.9683 0.3065; neighbours 1 Ge at 2.21 Å, 2 Cu at 2.27–2.29 Å
S ×2 at 0.0833 0.7160 0.6034; neighbours 1 Ge at 2.23 Å, 2 Cu at 2.25–2.27 Å
S ×2 at 0.4885 0.0058 0.5941; neighbours 2 Ge at 2.21 Å
S ×2 at 0.1769 0.9957 0.6764; neighbours 1 Ge at 2.21 Å, 2 Cu at 2.26–2.29 Å
S ×2 at 0.3013 0.9008 0.8940; neighbours 1 Ge at 2.22 Å, 2 Cu at 2.24–2.26 Å
S ×2 at 0.9882 0.5077 0.0941; neighbours 2 Ge at 2.22 Å
S ×2 at 0.6476 0.2492 0.5015; neighbours 1 Ge at 2.20 Å, 2 Cu at 2.33 Å
S ×2 at 0.9037 0.2976 0.6075; neighbours 1 Ge at 2.22 Å, 2 Cu at 2.24–2.26 Å
S ×2 at 0.8231 0.9486 0.5090; neighbours 1 Ge at 2.25 Å, 3 Cu at 2.35–2.54 Å
S ×2 at 0.9971 0.8284 0.1788; neighbours 1 Ge at 2.21 Å, 2 Cu at 2.26–2.29 Å
S ×2 at 0.8449 0.5980 0.4969; neighbours 2 Ge at 2.23 Å
S ×2 at 0.2807 0.9189 0.1048; neighbours 1 Ge at 2.23 Å, 2 Cu at 2.26 Å
S ×2 at 0.4018 0.1548 0.9947; neighbours 2 Ge at 2.23 Å
S ×2 at 0.0383 0.8113 0.8093; neighbours 1 Ge at 2.21 Å, 2 Cu at 2.27–2.29 Å
S ×2 at 0.7510 0.3524 0.9964; neighbours 1 Ge at 2.20 Å, 2 Cu at 2.33–2.35 Å
S ×2 at 0.0514 0.1768 0.0065; neighbours 1 Ge at 2.25 Å, 3 Cu at 2.34–2.53 Å
N ×2 at 0.1228 0.4955 0.2551; neighbours 1 C at 1.21 Å
N ×2 at 0.2901 0.2000 0.1652; neighbours 1 C at 1.25 Å, 1 Cu at 1.84 Å
N ×2 at 0.5185 0.2076 0.7272; neighbours 1 C at 1.21 Å
N ×2 at 0.8039 0.7043 0.6682; neighbours 1 C at 1.25 Å, 1 Cu at 1.84 Å
N ×2 at 0.1832 0.3399 0.6840; neighbours 1 C at 1.24 Å, 1 Cu at 1.81 Å
N ×2 at 0.3467 0.1780 0.8120; neighbours 1 C at 1.24 Å, 1 Cu at 1.81 Å
N ×2 at 0.7869 0.4857 0.2352; neighbours 1 C at 1.21 Å
N ×2 at 0.4884 0.1265 0.2421; neighbours 1 C at 1.21 Å
Volume 964.7 Å³ per formula unit, formation energy 933 kJ/mol

Cu3MoH24C8N2S3I3O
Space group P2_1/c (No. 14), 180 atoms in the conventional cell
Cell: a = 18.251 Å, b = 8.866 Å, c = 14.185 Å, β = 101.91 °
Cu ×4 at 0.2881 0.7166 0.4564; neighbours 2 S at 2.26 Å, 2 I at 2.52–3.13 Å, 1 Mo at 2.66 Å
Cu ×4 at 0.1091 0.6744 0.2809; neighbours 2 S at 2.23 Å, 1 I at 2.47 Å, 1 Mo at 2.64 Å
Cu ×4 at 0.2881 0.6902 0.1925; neighbours 2 S at 2.25 Å, 2 I at 2.50–3.35 Å, 1 Mo at 2.65 Å
Mo ×4 at 0.2217 0.8674 0.3001; neighbours 1 O at 1.70 Å, 3 S at 2.27–2.29 Å, 3 Cu at 2.64 Å
H ×4 at 0.1538 0.1026 0.4431; neighbours 1 C at 1.09 Å
H ×4 at 0.1215 0.2708 0.3787; neighbours 1 C at 1.09 Å
H ×4 at 0.2083 0.2709 0.4653; neighbours 1 C at 1.09 Å
H ×4 at 0.0807 0.4650 0.5890; neighbours 1 C at 1.09 Å
H ×4 at 0.1671 0.4770 0.5494; neighbours 1 C at 1.09 Å
H ×4 at 0.0810 0.4813 0.4628; neighbours 1 C at 1.09 Å
H ×4 at 0.0060 0.2367 0.5586; neighbours 1 C at 1.09 Å
H ×4 at 0.0052 0.2615 0.4326; neighbours 1 C at 1.09 Å
H ×4 at 0.0367 0.0885 0.4903; neighbours 1 C at 1.09 Å
H ×4 at 0.1211 0.2384 0.6730; neighbours 1 C at 1.09 Å
H ×4 at 0.1526 0.0826 0.6116; neighbours 1 C at 1.09 Å
H ×4 at 0.2078 0.2503 0.6336; neighbours 1 C at 1.09 Å
H ×4 at 0.5338 0.2501 0.3013; neighbours 1 C at 1.09 Å
H ×4 at 0.4683 0.0975 0.2814; neighbours 1 C at 1.09 Å
H ×4 at 0.4472 0.2684 0.2148; neighbours 1 C at 1.09 Å
H ×4 at 0.5326 0.2413 0.4693; neighbours 1 C at 1.09 Å
H ×4 at 0.4455 0.2621 0.5087; neighbours 1 C at 1.09 Å
H ×4 at 0.4648 0.0928 0.4506; neighbours 1 C at 1.09 Å
H ×4 at 0.3522 0.1158 0.3328; neighbours 1 C at 1.09 Å
H ×4 at 0.3305 0.2819 0.3929; neighbours 1 C at 1.09 Å
H ×4 at 0.3315 0.2875 0.2669; neighbours 1 C at 1.09 Å
H ×4 at 0.5044 0.4744 0.3817; neighbours 1 C at 1.09 Å
H ×4 at 0.4189 0.4922 0.2935; neighbours 1 C at 1.09 Å
H ×4 at 0.4162 0.4886 0.4184; neighbours 1 C at 1.09 Å
C ×4 at 0.1519 0.2249 0.4467; neighbours 3 H at 1.09 Å, 1 N at 1.49 Å
C ×4 at 0.1098 0.4360 0.5318; neighbours 3 H at 1.09 Å, 1 N at 1.49 Å
C ×4 at 0.0338 0.2098 0.4997; neighbours 3 H at 1.09 Å, 1 N at 1.49 Å
C ×4 at 0.1513 0.2049 0.6178; neighbours 3 H at 1.09 Å, 1 N at 1.49 Å
C ×4 at 0.4748 0.2195 0.2834; neighbours 3 H at 1.09 Å, 1 N at 1.49 Å
C ×4 at 0.4731 0.2143 0.4545; neighbours 3 H at 1.09 Å, 1 N at 1.49 Å
C ×4 at 0.3565 0.2379 0.3362; neighbours 3 H at 1.09 Å, 1 N at 1.49 Å
C ×4 at 0.4450 0.4469 0.3637; neighbours 3 H at 1.09 Å, 1 N at 1.49 Å
S ×4 at 0.3443 0.7908 0.3354; neighbours 2 Cu at 2.26 Å, 1 Mo at 2.29 Å
S ×4 at 0.1658 0.7825 0.4191; neighbours 2 Cu at 2.23–2.26 Å, 1 Mo at 2.27 Å
S ×4 at 0.1654 0.7474 0.1626; neighbours 2 Cu at 2.24 Å, 1 Mo at 2.27 Å
I ×4 at 0.3335 0.5076 0.5745; neighbours 2 Cu at 2.52–3.35 Å
I ×4 at 0.0043 0.4922 0.2536; neighbours 1 Cu at 2.47 Å
I ×4 at 0.3395 0.5051 0.0898; neighbours 2 Cu at 2.50–3.13 Å
N ×4 at 0.1117 0.2687 0.5239; neighbours 4 C at 1.49 Å
N ×4 at 0.4375 0.2797 0.3594; neighbours 4 C at 1.49 Å
O ×4 at 0.2146 0.0582 0.2892; neighbours 1 Mo at 1.70 Å
Volume 561.4 Å³ per formula unit, formation energy -1281 kJ/mol

CuH12C3N6S3I
Space group P4_32_12 (No. 96), 208 atoms in the conventional cell
Cell: a = 13.863 Å, c = 13.604 Å
Cu ×8 at 0.0212 0.3591 0.3354; neighbours 4 S at 2.29–2.39 Å
H ×8 at 0.2394 0.4040 0.5447; neighbours 1 N at 1.02 Å
H ×8 at 0.1697 0.3362 0.4609; neighbours 1 N at 1.01 Å
H ×8 at 0.1639 0.5081 0.6517; neighbours 1 N at 1.01 Å
H ×8 at 0.0382 0.5149 0.6531; neighbours 1 N at 1.01 Å
H ×8 at 0.8501 0.2377 0.0166; neighbours 1 N at 1.01 Å
H ×8 at 0.7704 0.2931 0.0974; neighbours 1 N at 1.01 Å
H ×8 at 0.0076 0.2096 0.0639; neighbours 1 N at 1.02 Å
H ×8 at 0.0442 0.2402 0.1830; neighbours 1 N at 1.01 Å
H ×8 at 0.9769 0.0554 0.3781; neighbours 1 N at 1.01 Å
H ×8 at 0.9593 0.1755 0.3404; neighbours 1 N at 1.01 Å
H ×8 at 0.1304 0.9987 0.4026; neighbours 1 N at 1.01 Å
H ×8 at 0.2283 0.0760 0.3877; neighbours 1 N at 1.00 Å
C ×8 at 0.0941 0.4230 0.5523; neighbours 2 N at 1.32 Å, 1 S at 1.73 Å
C ×8 at 0.9050 0.2718 0.1519; neighbours 2 N at 1.32 Å, 1 S at 1.72 Å
C ×8 at 0.0983 0.1363 0.3617; neighbours 2 N at 1.32 Å, 1 S at 1.72 Å
S ×8 at 0.9835 0.3901 0.5034; neighbours 1 C at 1.73 Å, 2 Cu at 2.38 Å
S ×8 at 0.8769 0.3188 0.2653; neighbours 1 C at 1.72 Å, 1 Cu at 2.29 Å
S ×8 at 0.1465 0.2448 0.3239; neighbours 1 C at 1.72 Å, 1 Cu at 2.36 Å
I ×8 at 0.5023 0.3600 0.3628
N ×8 at 0.1740 0.3825 0.5185; neighbours 2 H at 1.01 Å, 1 C at 1.32 Å
N ×8 at 0.0993 0.4865 0.6246; neighbours 2 H at 1.01 Å, 1 C at 1.32 Å
N ×8 at 0.8374 0.2690 0.0824; neighbours 2 H at 1.01 Å, 1 C at 1.33 Å
N ×8 at 0.9918 0.2374 0.1312; neighbours 2 H at 1.01 Å, 1 C at 1.32 Å
N ×8 at 0.0039 0.1216 0.3620; neighbours 2 H at 1.01 Å, 1 C at 1.32 Å
N ×8 at 0.1566 0.0661 0.3908; neighbours 2 H at 1.00 Å, 1 C at 1.33 Å
Volume 326.8 Å³ per formula unit, formation energy -545 kJ/mol

CuH6C2SeI
Space group P2_1/c (No. 14), 44 atoms in the conventional cell
Cell: a = 7.537 Å, b = 7.058 Å, c = 11.107 Å, β = 91.89 °
Cu ×4 at 0.0050 0.5487 0.8789; neighbours 2 Se at 2.43–2.48 Å, 2 I at 2.59–2.64 Å
H ×4 at 0.6645 0.9721 0.8703; neighbours 1 C at 1.09 Å
H ×4 at 0.5838 0.7357 0.8439; neighbours 1 C at 1.09 Å
H ×4 at 0.5665 0.9117 0.7267; neighbours 1 C at 1.09 Å
H ×4 at 0.8971 0.5838 0.5662; neighbours 1 C at 1.09 Å
H ×4 at 0.7239 0.5025 0.6595; neighbours 1 C at 1.09 Å
H ×4 at 0.6895 0.7071 0.5644; neighbours 1 C at 1.09 Å
C ×4 at 0.6443 0.8600 0.8042; neighbours 3 H at 1.09 Å, 1 Se at 1.94 Å
C ×4 at 0.7847 0.6257 0.6190; neighbours 3 H at 1.09 Å, 1 Se at 1.94 Å
Se ×4 at 0.8758 0.7902 0.7465; neighbours 2 C at 1.94 Å, 2 Cu at 2.43–2.48 Å
I ×4 at 0.2586 0.6435 0.0298; neighbours 2 Cu at 2.59–2.64 Å
Volume 147.6 Å³ per formula unit, formation energy -202 kJ/mol

* * *

Crystal structures (±6 kJ/mol per atom)

### LiCuCPO7
Space group P2_1 (No. 4), 22 atoms in the conventional cell
Cell: a = 4.896 Å, b = 6.257 Å, c = 8.254 Å, β = 93.66 °
Li ×2 at 0.2698 0.0508 0.7787
Cu ×2 at 0.6997 0.7456 0.8373
P ×2 at 0.7820 0.2520 0.9233
C ×2 at 0.7867 0.7384 0.5533
O ×2 at 0.3266 0.5611 0.1777
O ×2 at 0.5468 0.7481 0.6109
O ×2 at 0.0300 0.2545 0.3261
O ×2 at 0.7000 0.4386 0.8122
O ×2 at 0.3384 0.7684 0.9108
O ×2 at 0.0967 0.2308 0.9559
O ×2 at 0.8352 0.7149 0.4119
Volume 126.2 Å³ per formula unit, formation energy -1613 kJ/mol

### Pu2Rh2In
Space group P4/mbm (No. 127), 10 atoms in the conventional cell
Cell: a = 7.411 Å, c = 3.770 Å
Pu ×4 at 0.6683 0.1683 0.5000
In ×2 at 0.0000 0.0000 0.0000
Rh ×4 at 0.8637 0.3637 0.0000
Volume 103.5 Å³ per formula unit, formation energy -309 kJ/mol

* * *

### Cu3H10C8O14
Space group P2_1/c (No. 14), 70 atoms in the conventional cell
Cell: a = 5.632 Å, b = 12.781 Å, c = 9.129 Å, β = 96.17 °
Cu ×4 at 0.0137 0.6117 0.0406
Cu ×2 at 0.5000 0.5000 0.0000
H ×4 at 0.5454 0.5826 0.6091
H ×4 at 0.7477 0.5099 0.5668
H ×4 at 0.1719 0.9410 0.1546
H ×4 at 0.1017 0.8551 0.0387
H ×4 at 0.7737 0.5354 0.8101
C ×4 at 0.3688 0.7099 0.2616
C ×4 at 0.4627 0.7093 0.8629
C ×4 at 0.6964 0.7584 0.8777
C ×4 at 0.6071 0.8396 0.7706
O ×4 at 0.1646 0.6965 0.1979
O ×4 at 0.3647 0.6293 0.9114
O ×4 at 0.8944 0.7423 0.9509
O ×4 at 0.6958 0.5846 0.2112
O ×4 at 0.7128 0.5655 0.6346
O ×4 at 0.2169 0.9105 0.0648
O ×4 at 0.8048 0.5178 0.9162
Volume 326.6 Å³ per formula unit, formation energy -2822 kJ/mol

---

### CuH5C6SO
Space group P2_12_12_1 (No. 19), 56 atoms in the conventional cell
Cell: a = 4.001 Å, b = 5.293 Å, c = 27.721 Å
Cu ×4 at 0.2377 0.9345 0.7342
H ×4 at 0.4513 0.1629 0.5857
H ×4 at 0.4512 0.3160 0.6704
H ×4 at 0.0383 0.9546 0.6276
H ×4 at 0.0318 0.8027 0.5426
H ×4 at 0.9310 0.2944 0.5038
C ×4 at 0.7408 0.4744 0.5596
C ×4 at 0.5778 0.3367 0.5952
C ×4 at 0.5803 0.4223 0.6427
C ×4 at 0.7462 0.6456 0.6544
C ×4 at 0.9103 0.7811 0.6183
C ×4 at 0.9068 0.6972 0.5708
S ×4 at 0.7409 0.7704 0.7140
O ×4 at 0.7289 0.3936 0.5121
Volume 146.8 Å³ per formula unit, formation energy -214 kJ/mol

---

### CuH38C12S8O14
Space group P-1 (No. 2), 73 atoms in the conventional cell
Cell: a = 8.061 Å, b = 9.354 Å, c = 9.410 Å, α = 97.25 °, β = 90.24 °, γ = 90.37 °
Cu ×1 at 0.5000 0.5000 0.5000
H ×2 at 0.9307 0.2285 0.5516
H ×2 at 0.0213 0.1816 0.3781
H ×2 at 0.0642 0.3550 0.4778
H ×2 at 0.7952 0.4826 0.1913
H ×2 at 0.9892 0.4963 0.2846
H ×2 at 0.9405 0.3395 0.1580
H ×2 at 0.4399 0.7157 0.2010
H ×2 at 0.4125 0.8952 0.2854
H ×2 at 0.5692 0.8577 0.1503
H ×2 at 0.7997 0.9645 0.5120
H ×2 at 0.7974 0.9903 0.3271
H ×2 at 0.6184 0.0350 0.4369
H ×2 at 0.5178 0.8504 0.7422
H ×2 at 0.4618 0.7871 0.9078
H ×2 at 0.6578 0.8790 0.8907
H ×2 at 0.7689 0.4768 0.9155
H ×2 at 0.7986 0.6600 0.9954
H ×2 at 0.5985 0.5772 0.0011
H ×2 at 0.8461 0.0357 0.0339
C ×2 at 0.9727 0.2690 0.4541
C ×2 at 0.8924 0.4231 0.2381
C ×2 at 0.5024 0.8172 0.2375
C ×2 at 0.7232 0.9624 0.4161
C ×2 at 0.5634 0.8075 0.8369
C ×2 at 0.7117 0.5823 0.9392
S ×2 at 0.7947 0.3368 0.3740
S ×2 at 0.6511 0.7817 0.3693
S ×2 at 0.6619 0.6425 0.7725
S ×2 at 0.9368 0.1398 0.8622
O ×2 at 0.7391 0.4614 0.4850
O ×2 at 0.5508 0.7467 0.4964
O ×2 at 0.5203 0.5414 0.7136
O ×2 at 0.8195 0.1273 0.9949
O ×2 at 0.1061 0.1184 0.9146
O ×2 at 0.9103 0.2840 0.8298
O ×2 at 0.8881 0.0264 0.7507
Volume 703.8 Å³ per formula unit, formation energy -3539 kJ/mol

---

### SrCuH4C4O8
Space group P2/c (No. 13), 36 atoms in the conventional cell
Cell: a = 7.216 Å, b = 7.391 Å, c = 7.936 Å, β = 100.91 °
Sr ×2 at 0.5000 0.6182 0.2500
Cu ×2 at 0.0000 0.5826 0.7500
H ×4 at 0.9297 0.1785 0.8919
H ×4 at 0.2341 0.8790 0.8245
C ×4 at 0.8052 0.7697 0.7672
C ×4 at 0.6998 0.2401 0.4003
O ×4 at 0.8185 0.2248 0.8158
O ×4 at 0.4342 0.6895 0.5496
O ×4 at 0.8330 0.1307 0.4683
O ×4 at 0.8356 0.5786 0.3476
Volume 207.8 Å³ per formula unit, formation energy -1064 kJ/mol

---

### Cu2U3H10C2O20
Space group P-1 (No. 2), 37 atoms in the conventional cell
Cell: a = 6.911 Å, b = 7.755 Å, c = 7.771 Å, α = 90.61 °, β = 94.30 °, γ = 91.76 °
U ×1 at 0.0000 0.0000 0.0000
U ×2 at 0.4821 0.8052 0.8616
Cu ×2 at 0.7362 0.5084 0.5015
H ×2 at 0.4763 0.4621 0.7551
H ×2 at 0.8143 0.2302 0.6795
H ×2 at 0.6783 0.1793 0.5133
H ×2 at 0.3659 0.1818 0.6004
H ×2 at 0.1672 0.2198 0.6695
C ×2 at 0.9707 0.6860 0.7674
O ×2 at 0.0014 0.1373 0.8091
O ×2 at 0.4491 0.9325 0.6666
O ×2 at 0.5107 0.6742 0.0501
O ×2 at 0.1332 0.7490 0.8362
O ×2 at 0.6842 0.0068 0.9900
O ×2 at 0.8212 0.7629 0.8151
O ×2 at 0.9627 0.5604 0.6620
O ×2 at 0.4613 0.5598 0.6780
O ×2 at 0.7160 0.2726 0.5950
O ×2 at 0.2513 0.2492 0.5779
Volume 415.1 Å³ per formula unit, formation energy -6619 kJ/mol

---

### CuHgC4N4S4
Space group Pbcn (No. 60), 56 atoms in the conventional cell
Cell: a = 8.998 Å, b = 7.658 Å, c = 14.960 Å
Cu ×4 at 0.5000 0.0000 0.0000
Hg ×4 at 0.5000 0.4508 0.7500
C ×8 at 0.3212 0.5998 0.4355
C ×8 at 0.3620 0.7903 0.6571
S ×8 at 0.2167 0.8177 0.2398
S ×8 at 0.5082 0.3389 0.5927
N ×8 at 0.7023 0.9405 0.5421
N ×8 at 0.9150 0.6306 0.4013
Volume 257.7 Å³ per formula unit, formation energy 360 kJ/mol